## Crystal structures (calculated, from a machine-learned potential, ±0.7 kcal/mol per atom)

### Lu2TiO5
Space group P1 (No. 1), 64 atoms in the conventional cell
Cell: a = 7.088 Å, b = 7.263 Å, c = 17.444 Å, α = 88.54 °, β = 89.60 °, γ = 60.91 °
Lu: neighbours 6 to 8 O at 2.06–3.10 Å
Ti: neighbours 5 to 6 O at 1.76–2.41 Å
O: neighbours 0 to 2 Ti at 1.76–2.41 Å, 1 to 4 Lu at 2.06–3.10 Å
Volume 98.0 Å³ per formula unit, formation energy -678 kcal/mol

### ZnLu2TiO6
Space group Fm-3m (No. 225), 40 atoms in the conventional cell
Cell: a = 7.634 Å
Lu ×8 at 0.2500 0.7500 0.7500; neighbours 12 O at 2.70 Å
Ti ×4 at 0.0000 0.0000 0.5000; neighbours 6 O at 1.88 Å
Zn ×4 at 0.0000 0.0000 0.0000; neighbours 6 O at 1.94 Å
O ×24 at 0.7541 0.0000 0.5000; neighbours 1 Ti at 1.88 Å, 1 Zn at 1.94 Å, 4 Lu at 2.70 Å
Volume 111.2 Å³ per formula unit, formation energy -664 kcal/mol
Same arrangement of atoms: Rb2LiSbI6, K2AgPrCl6, Cs2AgYI6, Na2LiTlF6